Crystal structure (calculated, ±0.03 eV per atom)

### AgMgMnO2
Space group P3m1 (No. 156), 5 atoms in the conventional cell
Cell: a = 3.198 Å, c = 8.187 Å
Mg ×1 at 0.0000 0.0000 0.2418; neighbours 3 O at 1.95 Å
Mn ×1 at 0.3333 0.6667 0.5739; neighbours 4 O at 1.97–2.08 Å
Ag ×1 at 0.6667 0.3333 0.9363; neighbours 1 O at 2.28 Å
O ×1 at 0.3333 0.6667 0.3199; neighbours 3 Mg at 1.95 Å, 1 Mn at 2.08 Å
O ×1 at 0.6667 0.3333 0.6573; neighbours 3 Mn at 1.97 Å, 1 Ag at 2.28 Å
Volume 72.5 Å³ per formula unit, formation energy -8.13 eV per formula unit